Crystal structures (calculated, ±0.05 eV/atom)

GaH4PNO5
Space group P2_1/m (No. 11), 24 atoms in the conventional cell
Cell: a = 4.540 Å, b = 6.113 Å, c = 8.424 Å, β = 102.25 °
Ga ×2 at 0.5000 0.5000 0.0000; neighbours 6 O at 1.90–2.02 Å
P ×2 at 0.0975 0.2500 0.2002; neighbours 4 O at 1.50–1.56 Å
H ×4 at 0.7275 0.1167 0.6505; neighbours 1 N at 1.02 Å
H ×2 at 0.8489 0.2500 0.5003; neighbours 1 N at 1.04 Å
H ×2 at 0.4769 0.2500 0.5062; neighbours 1 N at 1.04 Å
N ×2 at 0.6949 0.2500 0.5753; neighbours 4 H at 1.02 Å
O ×2 at 0.3068 0.2500 0.8637; neighbours 2 Ga at 2.00 Å
O ×2 at 0.1137 0.2500 0.3804; neighbours 1 P at 1.50 Å
O ×4 at 0.2474 0.4575 0.1512; neighbours 1 P at 1.54 Å, 1 Ga at 1.90 Å
O ×2 at 0.7626 0.2500 0.1042; neighbours 1 P at 1.56 Å, 2 Ga at 2.02 Å
Volume 114.2 Å³ per formula unit, formation energy -1.415 eV/atom

---

Li9Co5Mn2O16
Space group P-1 (No. 2), 32 atoms in the conventional cell
Cell: a = 5.605 Å, b = 6.327 Å, c = 7.495 Å, α = 88.99 °, β = 79.10 °, γ = 77.43 °
Li ×2 at 0.6287 0.8759 0.1397; neighbours 6 O at 1.99–2.20 Å
Li ×2 at 0.6204 0.3661 0.6216; neighbours 6 O at 2.01–2.15 Å
Li ×2 at 0.8625 0.6420 0.3736; neighbours 6 O at 2.00–2.18 Å
Li ×2 at 0.8824 0.1228 0.8701; neighbours 6 O at 1.96–2.15 Å
Li ×1 at 0.5000 0.0000 0.5000; neighbours 6 O at 2.00–2.04 Å
Mn ×2 at 0.7471 0.7533 0.7457; neighbours 6 O at 1.85–1.95 Å
Co ×2 at 0.7486 0.2496 0.2517; neighbours 6 O at 1.89–1.94 Å
Co ×1 at 0.0000 0.5000 0.0000; neighbours 6 O at 1.91 Å
Co ×1 at 0.0000 0.0000 0.5000; neighbours 6 O at 1.91–1.93 Å
Co ×1 at 0.5000 0.5000 0.0000; neighbours 6 O at 1.91 Å
O ×2 at 0.4465 0.7944 0.9231; neighbours 1 Mn at 1.91 Å, 2 Co at 1.92 Å, 3 Li at 2.10–2.20 Å
O ×2 at 0.4370 0.3131 0.4188; neighbours 1 Mn at 1.86 Å, 1 Co at 1.91 Å, 4 Li at 2.01–2.06 Å
O ×2 at 0.6953 0.5464 0.1728; neighbours 3 Co at 1.91–1.94 Å, 3 Li at 2.06–2.09 Å
O ×2 at 0.7035 0.0424 0.6862; neighbours 1 Mn at 1.85 Å, 1 Co at 1.93 Å, 4 Li at 1.98–2.07 Å
O ×2 at 0.9463 0.2961 0.4251; neighbours 1 Mn at 1.91 Å, 2 Co at 1.92 Å, 3 Li at 2.09–2.18 Å
O ×2 at 0.9446 0.7929 0.9243; neighbours 2 Co at 1.91–1.93 Å, 1 Mn at 1.94 Å, 3 Li at 2.09–2.14 Å
O ×2 at 0.1829 0.0437 0.6823; neighbours 2 Co at 1.89–1.91 Å, 4 Li at 1.96–2.00 Å
O ×2 at 0.1941 0.5450 0.1738; neighbours 2 Co at 1.91 Å, 1 Mn at 1.95 Å, 3 Li at 2.08–2.15 Å
Volume 254.7 Å³ per formula unit, formation energy -1.911 eV/atom